Cs2KAF6 (Fm-3m), A = Y, Mo, Rh and Ag (computed, ±3 kJ/mol per atom)

- Cs2KYF6: a 9.374 Å, volume per formula unit 205.9 Å³, A–F distance 2.16 Å, formation energy from the elements -3483 kJ/mol
- Cs2KMoF6: a 9.130 Å, volume per formula unit 190.3 Å³, A–F distance 2.04 Å, formation energy from the elements -2785 kJ/mol
- Cs2KRhF6: a 8.985 Å, volume per formula unit 181.3 Å³, A–F distance 1.97 Å, formation energy from the elements -2524 kJ/mol
- Cs2KAgF6: a 9.113 Å, volume per formula unit 189.2 Å³, A–F distance 2.05 Å, formation energy from the elements -2176 kJ/mol

---

CsKMg30O31 polymorphs (±10 kcal/mol)

1) Pmm2, 640.5 Å³ per formula unit, energy above the lowest 68.0 kcal/mol; a = 8.518 Å, b = 8.630 Å, c = 8.714 Å
   Cs: 14 O at 2.40–3.96 Å
   K: 6 O at 2.29–2.42 Å
   Mg: 5 to 6 O at 1.82–2.47 Å
   O: 4 to 6 Mg at 1.82–2.47 Å, 0 to 1 K at 2.29–2.42 Å, 0 to 1 Cs at 2.40–3.96 Å

2) Pmm2, 624.2 Å³ per formula unit, energy above the lowest 0.0 kcal/mol; a = 8.609 Å, b = 8.612 Å, c = 8.418 Å
   Cs: 13 O at 2.36–3.68 Å
   K: 6 O at 2.24–2.36 Å
   Mg: 5 to 6 O at 1.86–2.25 Å
   O: 4 to 6 Mg at 1.86–2.25 Å, 0 to 1 K at 2.24–2.36 Å, 0 to 1 Cs at 2.36–3.68 Å

---

CsK3 polymorphs (±0.6 kcal/mol)

a) P6_3/mmc, 317.0 Å³ per formula unit, energy above the lowest 0.2 kcal/mol; a = 9.655 Å, c = 7.853 Å
   Cs (0.667, 0.333, 0.250): 12 K at 4.83–4.87 Å
   K (0.322, 0.161, 0.750): 8 K at 4.67–4.99 Å, 4 Cs at 4.83–4.87 Å
b) Amm2, 319.5 Å³ per formula unit, energy above the lowest 0.4 kcal/mol; a = 6.837 Å, b = 9.666 Å, c = 9.671 Å
   Cs (0.000, 0.000, 0.999): 12 K at 4.82–4.84 Å
   K (0.500, 0.750, 0.251): 4 Cs at 4.82–4.84 Å, 8 K at 4.83 Å
   K (0.000, 0.000, 0.500): 8 K at 4.83 Å, 4 Cs at 4.83 Å
c) I4/mmm, 314.8 Å³ per formula unit, energy above the lowest 0.0 kcal/mol; a = 6.815 Å, c = 13.557 Å
   Cs (0.500, 0.500, 0.500): 12 K at 4.81 Å
   K (0.000, 0.500, 0.250): 8 K at 4.81 Å, 4 Cs at 4.81 Å
   K (0.000, 0.000, 0.500): 8 K at 4.81 Å, 4 Cs at 4.82 Å
d) Fm-3m, 310.8 Å³ per formula unit, energy above the lowest 0.1 kcal/mol; a = 10.752 Å
   Cs (0.000, 0.500, 0.500): 14 K at 4.66–5.38 Å
   K (0.750, 0.750, 0.250): 4 K at 4.66 Å, 4 Cs at 4.66 Å
   K (0.000, 0.000, 0.500): 8 K at 4.66 Å, 6 Cs at 5.38 Å

---

CsKMg6 polymorphs (±1.2 kcal/mol)

1) Pm, 272.5 Å³ per formula unit, relative energy 1.7 kcal/mol; a = 5.822 Å, b = 5.160 Å, c = 9.143 Å, β = 97.1 °
   Cs (0.801, 0.500, 0.292): 8 Mg at 3.79–4.28 Å, 4 K at 3.84–4.14 Å, 4 Cs at 5.16–5.82 Å
   K (0.247, 0.000, 0.196): 6 Mg at 3.74–4.15 Å, 4 Cs at 3.84–4.14 Å
   Mg (0.676, 0.000, 0.923): 7 Mg at 3.02–3.37 Å, 2 K at 3.74–3.90 Å, 2 Cs at 4.24 Å
   Mg (0.605, 0.000, 0.590): 7 Mg at 3.02–3.25 Å, 1 K at 3.93 Å, 2 Cs at 4.02 Å
   Mg (0.136, 0.000, 0.739): 10 Mg at 3.12–3.37 Å, 1 K at 4.15 Å
   Mg (0.325, 0.500, 0.583): 7 Mg at 3.00–3.42 Å, 2 Cs at 3.79–4.08 Å
   Mg (0.367, 0.500, 0.914): 7 Mg at 3.00–3.25 Å, 2 K at 3.78 Å, 1 Cs at 4.02 Å
   Mg (0.843, 0.500, 0.763): 10 Mg at 3.12–3.42 Å, 1 Cs at 4.28 Å

2) Pmn2_1, 297.6 Å³ per formula unit, relative energy 0.0 kcal/mol; a = 4.978 Å, b = 5.873 Å, c = 20.358 Å
   Cs (0.500, 0.989, 0.258): 9 Mg at 3.88–4.41 Å, 4 K at 4.52–4.59 Å, 4 Cs at 4.98–5.87 Å
   K (0.000, 0.499, 0.378): 6 Mg at 3.63–4.12 Å, 4 Cs at 4.52–4.59 Å, 2 K at 4.98 Å
   Mg (0.500, 0.216, 0.055): 8 Mg at 2.94–3.42 Å, 1 K at 3.99 Å, 1 Cs at 4.34 Å
   Mg (0.500, 0.715, 0.065): 8 Mg at 2.94–3.44 Å, 1 K at 4.01 Å, 1 Cs at 4.25 Å
   Mg (0.500, 0.526, 0.508): 7 Mg at 3.07–3.09 Å, 2 K at 3.63 Å
   Mg (0.500, 0.026, 0.464): 5 Mg at 3.02–3.42 Å, 2 K at 4.12 Å, 1 Cs at 4.19 Å
   Mg (0.000, 0.475, 0.159): 5 Mg at 3.07–3.44 Å, 4 Cs at 4.29–4.41 Å
   Mg (0.000, 0.975, 0.112): 7 Mg at 3.02–3.09 Å, 2 Cs at 3.88 Å

3) Cm, 297.8 Å³ per formula unit, relative energy 0.0 kcal/mol; a = 20.369 Å, b = 4.973 Å, c = 5.880 Å, β = 90.2 °
   Cs (0.804, 0.000, 0.937): 9 Mg at 3.87–4.36 Å, 4 K at 4.54–4.56 Å, 4 Cs at 4.97–5.88 Å
   K (0.685, 0.500, 0.438): 8 Mg at 3.63–4.24 Å, 4 Cs at 4.54–4.56 Å, 2 K at 4.97 Å
   Mg (0.503, 0.500, 0.688): 10 Mg at 2.94–3.51 Å, 1 K at 4.00 Å, 1 Cs at 4.30 Å
   Mg (0.502, 0.500, 0.188): 10 Mg at 2.94–3.51 Å, 1 K at 4.00 Å, 1 Cs at 4.28 Å
   Mg (0.599, 0.000, 0.938): 7 Mg at 3.02–3.50 Å, 1 Cs at 4.19 Å, 4 K at 4.23 Å
   Mg (0.555, 0.000, 0.438): 7 Mg at 3.07 Å, 2 K at 3.63 Å
   Mg (0.450, 0.000, 0.937): 7 Mg at 3.02–3.09 Å, 2 Cs at 3.87 Å
   Mg (0.404, 0.000, 0.437): 7 Mg at 3.07–3.51 Å, 4 Cs at 4.35 Å

---

Crystal structure (±0.05 eV per atom)

### CsLaH4S2O8
Space group P2_1/c (No. 14), 64 atoms in the conventional cell
Cell: a = 6.436 Å, b = 16.770 Å, c = 9.302 Å, β = 103.09 °
Cs ×4; neighbours 8 O at 3.03–3.65 Å, 3 H at 3.05–3.40 Å
La ×4; neighbours 8 O at 2.42–2.64 Å
H ×4; neighbours 1 Cs at 3.40 Å
H ×4
H ×4
H ×4; neighbours 2 Cs at 3.05–3.08 Å
S ×4; neighbours 4 O at 1.44–1.50 Å
S ×4; neighbours 4 O at 1.46–1.50 Å
O ×4; neighbours 1 S at 1.50 Å, 2 La at 2.63 Å
O ×4; neighbours 1 S at 1.44 Å, 2 Cs at 3.22–3.65 Å
O ×4; neighbours 1 S at 1.48 Å, 1 La at 2.42 Å, 1 Cs at 3.37 Å
O ×4; neighbours 1 S at 1.50 Å, 1 La at 2.50 Å, 2 Cs at 3.11–3.17 Å
O ×4; neighbours 1 S at 1.49 Å, 1 La at 2.48 Å, 1 Cs at 3.03 Å
O ×4; neighbours 1 S at 1.46 Å, 1 La at 2.43 Å
O ×4; neighbours 1 S at 1.47 Å, 1 La at 2.56 Å, 1 Cs at 3.24 Å
O ×4; neighbours 1 S at 1.47 Å, 1 La at 2.53 Å, 1 Cs at 3.57 Å
Volume 244.5 Å³ per formula unit, formation energy −25.68 eV per formula unit

---

CsMg6La polymorphs (±5 kJ/mol)

A) Cm, 241.8 Å³ per formula unit, relative energy 0.0 kJ/mol; a = 11.858 Å, b = 7.464 Å, c = 5.538 Å, β = 99.4 °
   Cs (0.373, 0.000, 0.450): 12 Mg at 3.50–4.03 Å, 6 La at 3.61–5.41 Å, 2 Cs at 5.54 Å
   La (0.107, 0.000, 0.027): 12 Mg at 3.33–3.75 Å, 6 Cs at 3.61–5.41 Å
   Mg (0.354, 0.703, 0.951): 5 Mg at 3.03–3.32 Å, 2 La at 3.33–3.75 Å, 2 Cs at 3.52–3.59 Å
   Mg (0.616, 0.000, 0.049): 6 Mg at 3.21–3.32 Å, 2 La at 3.74 Å, 2 Cs at 3.91–4.03 Å
   Mg (0.636, 0.779, 0.552): 5 Mg at 3.11–3.30 Å, 2 La at 3.42–3.55 Å, 2 Cs at 3.50–3.61 Å
   Mg (0.923, 0.000, 0.469): 6 Mg at 3.23–3.28 Å, 2 La at 3.48–3.54 Å, 2 Cs at 3.78 Å
B) Amm2, 254.7 Å³ per formula unit, relative energy 37.2 kJ/mol; a = 4.948 Å, b = 7.694 Å, c = 13.377 Å
   Cs (0.500, 0.000, 0.713): 14 Mg at 3.58–4.74 Å, 3 La at 4.08–5.34 Å, 2 Cs at 4.95 Å
   La (0.500, 0.500, 0.613): 12 Mg at 3.51–4.34 Å, 3 Cs at 4.08–5.34 Å, 2 La at 4.95 Å
   Mg (0.500, 0.303, 0.916): 7 Mg at 3.02–3.40 Å, 2 La at 3.51–4.34 Å, 2 Cs at 3.58–4.25 Å
   Mg (0.000, 0.802, 0.546): 4 Mg at 2.85–3.05 Å, 2 La at 3.51 Å, 2 Cs at 3.67 Å
   Mg (0.000, 0.500, 0.806): 4 Mg at 3.25 Å, 2 La at 3.58 Å, 4 Cs at 4.74 Å
   Mg (0.000, 0.000, 0.923): 6 Mg at 2.85–3.40 Å, 2 La at 3.54 Å, 2 Cs at 3.74 Å

---

CsLiO polymorphs (±1.9 kJ/mol)

1) I4/mmm, 71.0 Å³ per formula unit, relative energy 19.2 kJ/mol; a = 9.697 Å, c = 6.044 Å
   Cs (0.691, 0.000, 0.500): 4 O at 2.99–3.06 Å
   Li (0.636, 0.364, 0.500): 2 O at 1.77 Å
   O (0.742, 0.000, 0.000): 2 Li at 1.77 Å, 4 Cs at 2.99–3.06 Å

2) Pnma, 56.8 Å³ per formula unit, relative energy 0.0 kJ/mol; a = 6.810 Å, b = 3.571 Å, c = 9.338 Å
   Cs (0.510, 0.250, 0.822): 6 O at 3.00–3.55 Å
   Li (0.597, 0.750, 0.498): 3 O at 1.90–1.94 Å
   O (0.682, 0.250, 0.463): 3 Li at 1.90–1.94 Å, 6 Cs at 3.00–3.55 Å

---

Crystal structures (±0.05 eV per atom)

### CsLiMg14
Space group Pm (No. 6), 16 atoms in the conventional cell
Cell: a = 6.382 Å, b = 10.898 Å, c = 6.602 Å, β = 118.87 °
Cs ×1 at 0.1890 0.0000 0.8988
Li ×1 at 0.6564 0.0000 0.8219
Mg ×1 at 0.6648 0.5000 0.8280
Mg ×1 at 0.1623 0.5000 0.8224
Mg ×1 at 0.6983 0.0000 0.3709
Mg ×1 at 0.6719 0.5000 0.3252
Mg ×1 at 0.1813 0.0000 0.3823
Mg ×1 at 0.1576 0.5000 0.3275
Mg ×2 at 0.8200 0.2669 0.6456
Mg ×2 at 0.3282 0.2650 0.6485
Mg ×2 at 0.8265 0.2408 0.1507
Mg ×2 at 0.3345 0.2796 0.1661
Volume 402.1 Å³ per formula unit, formation energy 2.40 eV per formula unit

---

### CsLiMg6O7
Space group P4mm (No. 99), 15 atoms in the conventional cell
Cell: a = 4.463 Å, c = 8.452 Å
Cs ×1 at 0.5000 0.5000 0.9117
Li ×1 at 0.0000 0.0000 0.0206
Mg ×1 at 0.0000 0.0000 0.5051
Mg ×1 at 0.5000 0.5000 0.4813
Mg ×2 at 0.5000 0.0000 0.7578
Mg ×2 at 0.5000 0.0000 0.2361
O ×1 at 0.0000 0.0000 0.7485
O ×1 at 0.0000 0.0000 0.2704
O ×1 at 0.5000 0.5000 0.2609
O ×2 at 0.5000 0.0000 0.0065
O ×2 at 0.5000 0.0000 0.5254
Volume 168.4 Å³ per formula unit, formation energy -32.56 eV per formula unit

---

### CsLiMg14O15
Space group Pmm2 (No. 25), 31 atoms in the conventional cell
Cell: a = 4.315 Å, b = 8.646 Å, c = 8.404 Å
Cs ×1 at 0.5000 0.0000 0.8985
Li ×1 at 0.5000 0.5000 0.0219
Mg ×1 at 0.5000 0.5000 0.4981
Mg ×1 at 0.5000 0.0000 0.4763
Mg ×2 at 0.0000 0.7343 0.0093
Mg ×2 at 0.0000 0.7479 0.5020
Mg ×1 at 0.0000 0.5000 0.7601
Mg ×1 at 0.0000 0.0000 0.7349
Mg ×1 at 0.0000 0.5000 0.2490
Mg ×1 at 0.0000 0.0000 0.2419
Mg ×2 at 0.5000 0.7143 0.7604
Mg ×2 at 0.5000 0.7490 0.2410
O ×1 at 0.5000 0.5000 0.7338
O ×1 at 0.5000 0.5000 0.2671
O ×1 at 0.5000 0.0000 0.2522
O ×2 at 0.0000 0.7588 0.7545
O ×2 at 0.0000 0.7489 0.2573
O ×1 at 0.0000 0.5000 0.0009
O ×1 at 0.0000 0.0000 0.0107
O ×1 at 0.0000 0.5000 0.5081
O ×1 at 0.0000 0.0000 0.5065
O ×2 at 0.5000 0.7258 0.0023
O ×2 at 0.5000 0.7646 0.5181
Volume 313.5 Å³ per formula unit, formation energy -83.78 eV per formula unit

---

### CsLiMg14O15
Space group Pmm2 (No. 25), 31 atoms in the conventional cell
Cell: a = 4.124 Å, b = 8.107 Å, c = 10.498 Å
Cs ×1 at 0.0000 0.5000 0.4356
Li ×1 at 0.0000 0.0000 0.0053
Mg ×1 at 0.0000 0.5000 0.9801
Mg ×1 at 0.0000 0.0000 0.4791
Mg ×2 at 0.5000 0.7602 0.9892
Mg ×2 at 0.5000 0.7606 0.5773
Mg ×1 at 0.5000 0.0000 0.8022
Mg ×1 at 0.5000 0.5000 0.7729
Mg ×1 at 0.5000 0.0000 0.2657
Mg ×1 at 0.5000 0.5000 0.1716
Mg ×2 at 0.0000 0.7316 0.7712
Mg ×2 at 0.0000 0.7593 0.1789
O ×1 at 0.0000 0.5000 0.7919
O ×1 at 0.0000 0.0000 0.2537
O ×1 at 0.0000 0.5000 0.1721
O ×2 at 0.5000 0.7687 0.7745
O ×2 at 0.5000 0.7503 0.1942
O ×1 at 0.5000 0.0000 0.9803
O ×1 at 0.5000 0.5000 0.9780
O ×1 at 0.5000 0.0000 0.4653
O ×1 at 0.5000 0.5000 0.5859
O ×2 at 0.0000 0.7594 0.9787
O ×2 at 0.0000 0.8039 0.5911
Volume 351.0 Å³ per formula unit, formation energy -84.57 eV per formula unit

---

### CsLiMg6O7
Space group P1 (No. 1), 15 atoms in the conventional cell
Cell: a = 3.416 Å, b = 4.038 Å, c = 14.150 Å, α = 88.10 °, β = 83.37 °, γ = 90.00 °
Cs ×1 at 0.6635 0.7260 0.0426
Li ×1 at 0.2398 0.9854 0.8810
Mg ×1 at 0.9238 0.9911 0.4957
Mg ×1 at 0.3876 0.4823 0.5713
Mg ×1 at 0.7737 0.4582 0.8118
Mg ×1 at 0.9957 0.5085 0.3480
Mg ×1 at 0.3213 0.9657 0.7121
Mg ×1 at 0.5262 0.0170 0.2841
O ×1 at 0.9955 0.0083 0.3485
O ×1 at 0.3213 0.4666 0.7110
O ×1 at 0.5336 0.5177 0.2685
O ×1 at 0.2220 0.4398 0.9197
O ×1 at 0.9268 0.4918 0.4896
O ×1 at 0.7792 0.9589 0.7998
O ×1 at 0.3900 0.9829 0.5664
Volume 193.8 Å³ per formula unit, formation energy -39.72 eV per formula unit

---

### CsLiMg6O7
Space group P4mm (No. 99), 15 atoms in the conventional cell
Cell: a = 4.556 Å, c = 8.116 Å
Cs ×1 at 0.5000 0.5000 0.4111
Li ×1 at 0.5000 0.5000 0.9727
Mg ×1 at 0.0000 0.0000 0.0044
Mg ×1 at 0.0000 0.0000 0.5198
Mg ×2 at 0.5000 0.0000 0.2477
Mg ×2 at 0.5000 0.0000 0.7594
O ×1 at 0.5000 0.5000 0.7543
O ×1 at 0.0000 0.0000 0.2619
O ×1 at 0.0000 0.0000 0.7616
O ×2 at 0.5000 0.0000 0.0173
O ×2 at 0.5000 0.0000 0.5078
Volume 168.4 Å³ per formula unit, formation energy -33.57 eV per formula unit

---

### CsLiMnS2
Space group I-4m2 (No. 119), 10 atoms in the conventional cell
Cell: a = 4.132 Å, c = 13.899 Å
Cs ×2 at 0.5000 0.0000 0.2500
Li ×2 at 0.0000 0.0000 0.5000
Mn ×2 at 0.5000 0.5000 0.5000
S ×4 at 0.0000 0.5000 0.4063
Volume 118.6 Å³ per formula unit, formation energy -7.22 eV per formula unit
Same arrangement of atoms: RbLiMnS2, RbLiZnS2, TlCuMnSe2, KCoCuS2

---

### CsLiN2
Space group C2/c (No. 15), 16 atoms in the conventional cell
Cell: a = 6.757 Å, b = 10.321 Å, c = 5.116 Å, β = 108.99 °
Cs ×4 at 0.5000 0.3447 0.2500
Li ×4 at 0.5000 0.9727 0.2500
N ×8 at 0.6908 0.0841 0.1185
Volume 84.3 Å³ per formula unit, formation energy 5.02 eV per formula unit

---

CsLiMg14 polymorphs (±10 kJ/mol)

1) Pm, 402.1 Å³ per formula unit, energy above the lowest 0.0 kJ/mol
   Cs: 2 Li at 3.19–3.26 Å, 14 Mg at 3.22–4.44 Å
   Li: 4 Mg at 3.02–3.24 Å, 2 Cs at 3.19–3.26 Å
   Mg: 6 to 12 Mg at 3.05–3.42 Å, 0 to 1 Li at 3.02–3.24 Å, 0 to 2 Cs at 3.22–4.44 Å

2) P-6m2, 402.5 Å³ per formula unit, energy above the lowest 23.5 kJ/mol
   Cs: 18 Mg at 3.29–4.60 Å
   Li: 12 Mg at 3.13–3.29 Å
   Mg: 10 to 12 Mg at 3.11–3.46 Å, 0 to 2 Li at 3.13–3.29 Å, 0 to 3 Cs at 3.29–4.60 Å

---

Crystal structures (±1.2 kcal/mol per atom)

CsMg15
Space group P-6m2 (No. 187), 16 atoms in the conventional cell
Cell: a = 6.584 Å, c = 10.792 Å
Cs ×1; neighbours 18 Mg at 3.29–4.62 Å
Mg ×1; neighbours 12 Mg at 3.17–3.29 Å
Mg ×3; neighbours 10 Mg at 3.20–3.44 Å, 2 Cs at 3.29 Å
Mg ×3; neighbours 12 Mg at 3.13–3.36 Å
Mg ×6; neighbours 11 Mg at 3.13–3.44 Å, 1 Cs at 3.51 Å
Mg ×2; neighbours 12 Mg at 3.27–3.34 Å, 3 Cs at 4.62 Å
Volume 405.0 Å³ per formula unit, formation energy 62 kcal/mol

---

AgAsBr4
Space group Ima2 (No. 46), 24 atoms in the conventional cell
Cell: a = 8.056 Å, b = 10.836 Å, c = 8.291 Å
Ag ×4; neighbours 6 Br at 2.70–2.96 Å
As ×4; neighbours 4 Br at 2.39–2.77 Å
Br ×4; neighbours 2 Ag at 2.70 Å, 1 As at 2.77 Å
Br ×4; neighbours 1 As at 2.52 Å, 2 Ag at 2.94 Å
Br ×8; neighbours 1 As at 2.39 Å, 1 Ag at 2.96 Å
Volume 180.9 Å³ per formula unit, formation energy -58 kcal/mol

---

Cs2TlAsCl6
Space group Fm-3m (No. 225), 40 atoms in the conventional cell
Cell: a = 10.840 Å
Cs ×8; neighbours 12 Cl at 3.84 Å
Tl ×4; neighbours 6 Cl at 2.95 Å
As ×4; neighbours 6 Cl at 2.47 Å
Cl ×24; neighbours 1 As at 2.47 Å, 1 Tl at 2.95 Å, 4 Cs at 3.84 Å
Volume 318.4 Å³ per formula unit, formation energy -339 kcal/mol
Same arrangement of atoms: Cs2AgLuCl6, Rb2LiNdF6, Cs2NaLuCl6, K2AgAsCl6